## Relaxed crystal structures (calculated, ±0.05 eV per atom)

La2Rh2I
Space group P6_3/mmc (No. 194), 10 atoms in the conventional cell
Cell: a = 4.317 Å, c = 17.320 Å
La ×4; neighbours 6 Rh at 3.09–3.11 Å, 3 I at 3.52 Å
Rh ×4; neighbours 3 Rh at 2.49 Å, 6 La at 3.09–3.11 Å
I ×2; neighbours 6 La at 3.52 Å
Volume 139.8 Å³ per formula unit, formation energy -4.61 eV per formula unit

TiPd2Zn
Space group Fm-3m (No. 225), 16 atoms in the conventional cell
Cell: a = 6.158 Å
Ti ×4; neighbours 8 Pd at 2.67 Å, 6 Zn at 3.08 Å
Zn ×4; neighbours 8 Pd at 2.67 Å, 6 Ti at 3.08 Å
Pd ×8; neighbours 4 Zn at 2.67 Å, 4 Ti at 2.67 Å, 6 Pd at 3.08 Å
Volume 58.4 Å³ per formula unit, formation energy -2.51 eV per formula unit

Sr2MnSO3
Space group P4/nmm (No. 129), 14 atoms in the conventional cell
Cell: a = 3.915 Å, c = 13.464 Å
Sr ×2; neighbours 4 O at 2.67 Å, 5 S at 2.83–3.13 Å
Sr ×2; neighbours 9 O at 2.46–2.78 Å
Mn ×2; neighbours 5 O at 1.89–1.96 Å, 1 S at 2.44 Å
S ×2; neighbours 1 Mn at 2.44 Å, 5 Sr at 2.83–3.13 Å
O ×4; neighbours 2 Mn at 1.96 Å, 4 Sr at 2.61–2.67 Å
O ×2; neighbours 1 Mn at 1.89 Å, 5 Sr at 2.46–2.78 Å
Volume 103.2 Å³ per formula unit, formation energy -17.09 eV per formula unit

K7Bi9O24
Space group P1 (No. 1), 40 atoms in the conventional cell
Cell: a = 8.316 Å, b = 9.342 Å, c = 9.343 Å, α = 113.74 °, β = 116.23 °, γ = 90.06 °
K ×1; neighbours 12 O at 2.77–3.21 Å
K ×1; neighbours 12 O at 2.77–3.25 Å
K ×1; neighbours 12 O at 2.76–3.19 Å
K ×1; neighbours 12 O at 2.81–3.21 Å
K ×1; neighbours 12 O at 2.84–3.21 Å
K ×1; neighbours 12 O at 2.81–3.36 Å
K ×1; neighbours 12 O at 2.76–3.26 Å
Bi ×1; neighbours 6 O at 2.07–2.11 Å
Bi ×1; neighbours 6 O at 2.04–2.18 Å
Bi ×1; neighbours 6 O at 2.05–2.19 Å
Bi ×1; neighbours 6 O at 2.06–2.16 Å
Bi ×1; neighbours 6 O at 2.07–2.17 Å
Bi ×1; neighbours 6 O at 2.26–2.84 Å
Bi ×1; neighbours 6 O at 2.08–2.11 Å
Bi ×1; neighbours 6 O at 2.07–2.12 Å
Bi ×1; neighbours 6 O at 2.08–2.12 Å
O ×1; neighbours 2 Bi at 2.07–2.11 Å, 4 K at 2.88–2.98 Å
O ×1; neighbours 2 Bi at 2.05–2.11 Å, 4 K at 2.92–3.00 Å
O ×1; neighbours 2 Bi at 2.07–2.12 Å, 4 K at 2.79–3.14 Å
O ×1; neighbours 2 Bi at 2.04–2.10 Å, 4 K at 2.84–3.06 Å
O ×1; neighbours 2 Bi at 2.06–2.10 Å, 4 K at 2.81–3.10 Å
O ×1; neighbours 3 Bi at 2.17–2.33 Å, 3 K at 2.97–3.26 Å
O ×1; neighbours 2 Bi at 2.06–2.10 Å, 4 K at 2.83–3.07 Å
O ×1; neighbours 2 Bi at 2.06–2.08 Å, 4 K at 2.85–3.07 Å
O ×1; neighbours 3 Bi at 2.16–2.30 Å, 3 K at 2.97–3.25 Å
O ×1; neighbours 2 Bi at 2.07–2.10 Å, 4 K at 2.76–3.19 Å
O ×1; neighbours 3 Bi at 2.15–2.37 Å, 3 K at 2.84–3.36 Å
O ×1; neighbours 3 Bi at 2.16–2.26 Å, 3 K at 2.96–3.21 Å
O ×1; neighbours 3 Bi at 2.09–2.84 Å, 3 K at 2.91–3.02 Å
O ×1; neighbours 2 Bi at 2.08–2.09 Å, 3 K at 2.81–3.09 Å
O ×1; neighbours 2 Bi at 2.09 Å, 3 K at 2.77–3.11 Å
O ×1; neighbours 3 Bi at 2.10–2.65 Å, 3 K at 2.91–3.23 Å
O ×1; neighbours 2 Bi at 2.09 Å, 3 K at 2.87–3.30 Å
O ×1; neighbours 2 Bi at 2.07 Å, 3 K at 2.80–2.95 Å
O ×1; neighbours 2 Bi at 2.08 Å, 3 K at 2.80–3.05 Å
O ×1; neighbours 2 Bi at 2.09 Å, 4 K at 2.82–3.03 Å
O ×1; neighbours 2 Bi at 2.07–2.09 Å, 3 K at 2.83–2.99 Å
O ×1; neighbours 2 Bi at 2.06–2.12 Å, 4 K at 2.88–3.04 Å
O ×1; neighbours 2 Bi at 2.05–2.12 Å, 4 K at 2.76–3.21 Å
O ×1; neighbours 2 Bi at 2.08–2.12 Å, 4 K at 2.77–3.19 Å
Volume 581.7 Å³ per formula unit, formation energy -48.75 eV per formula unit

NaInHfP2SO12
Space group Cc (No. 9), 72 atoms in the conventional cell
Cell: a = 15.202 Å, b = 8.761 Å, c = 9.087 Å, β = 124.62 °
Na ×4; neighbours 6 O at 2.35–2.68 Å
Hf ×4; neighbours 6 O at 2.02–2.12 Å
In ×4; neighbours 6 O at 2.03–2.22 Å
P ×4; neighbours 4 O at 1.51–1.55 Å
P ×4; neighbours 4 O at 1.50–1.55 Å
S ×4; neighbours 4 O at 1.45–1.48 Å
O ×4; neighbours 1 P at 1.55 Å, 1 Hf at 2.02 Å
O ×4; neighbours 1 S at 1.48 Å, 1 Hf at 2.09 Å
O ×4; neighbours 1 P at 1.54 Å, 1 Hf at 2.02 Å
O ×4; neighbours 1 P at 1.51 Å, 1 In at 2.03 Å
O ×4; neighbours 1 P at 1.50 Å, 1 In at 2.04 Å
O ×4; neighbours 1 S at 1.45 Å, 1 In at 2.18 Å
O ×4; neighbours 1 P at 1.54 Å, 1 Hf at 2.07 Å, 1 Na at 2.54 Å
O ×4; neighbours 1 P at 1.55 Å, 1 Hf at 2.07 Å, 1 Na at 2.39 Å
O ×4; neighbours 1 S at 1.48 Å, 1 Hf at 2.12 Å, 1 Na at 2.68 Å
O ×4; neighbours 1 P at 1.52 Å, 1 In at 2.07 Å, 1 Na at 2.42 Å
O ×4; neighbours 1 S at 1.45 Å, 1 In at 2.22 Å, 1 Na at 2.60 Å
O ×4; neighbours 1 P at 1.52 Å, 1 In at 2.10 Å, 1 Na at 2.35 Å
Volume 249.0 Å³ per formula unit, formation energy -45.27 eV per formula unit

CuPb2Cl3O2
Space group P-1 (No. 2), 64 atoms in the conventional cell
Cell: a = 11.226 Å, b = 11.652 Å, c = 12.501 Å, α = 104.84 °, β = 107.54 °, γ = 106.85 °
Cu ×2; neighbours 1 O at 1.91 Å, 3 Cl at 2.26–2.33 Å
Cu ×2; neighbours 2 O at 1.90–1.94 Å, 2 Cl at 2.23–2.40 Å
Cu ×2; neighbours 2 O at 1.92 Å, 3 Cl at 2.33–2.54 Å
Cu ×2; neighbours 1 O at 1.89 Å, 3 Cl at 2.26–2.32 Å
Pb ×2; neighbours 3 O at 2.22–2.51 Å, 3 Cl at 2.99–3.45 Å
Pb ×2; neighbours 3 O at 2.07–2.12 Å, 4 Cl at 2.43–3.48 Å
Pb ×2; neighbours 3 O at 2.28–2.49 Å, 4 Cl at 2.97–3.48 Å
Pb ×2; neighbours 4 O at 2.07–2.38 Å, 3 Cl at 2.68–2.91 Å
Pb ×2; neighbours 2 O at 2.21–2.39 Å, 4 Cl at 3.01–3.27 Å
Pb ×2; neighbours 2 O at 2.29–2.50 Å, 5 Cl at 2.91–3.24 Å
Pb ×2; neighbours 3 O at 2.21–2.97 Å, 5 Cl at 2.86–3.34 Å
Pb ×2; neighbours 4 O at 2.26–2.88 Å, 2 Cl at 3.17–3.24 Å
Cl ×2; neighbours 1 Cu at 2.26 Å, 3 Pb at 2.91–3.45 Å
Cl ×2; neighbours 1 Pb at 2.43 Å
Cl ×2; neighbours 1 Cu at 2.33 Å, 3 Pb at 2.68–3.48 Å
Cl ×2; neighbours 1 Cu at 2.26 Å, 2 Pb at 2.91–3.16 Å
Cl ×2; neighbours 1 Cu at 2.33 Å, 3 Pb at 2.99–3.34 Å
Cl ×2; neighbours 1 Cu at 2.40 Å, 3 Pb at 2.67–3.48 Å
Cl ×2; neighbours 1 Cu at 2.29 Å, 2 Pb at 2.97–3.24 Å
Cl ×2; neighbours 1 Cu at 2.23 Å, 1 Pb at 3.07 Å
Cl ×2; neighbours 1 Cu at 2.54 Å, 3 Pb at 2.97–3.07 Å
Cl ×2; neighbours 1 Cu at 2.28 Å, 2 Pb at 2.87–3.23 Å
Cl ×2; neighbours 1 Cu at 2.33 Å, 4 Pb at 2.86–3.33 Å
Cl ×2; neighbours 1 Cu at 2.32 Å, 3 Pb at 3.01–3.24 Å
O ×2; neighbours 4 Pb at 2.21–2.38 Å
O ×2; neighbours 1 Cu at 1.94 Å, 3 Pb at 2.11–2.88 Å
O ×2; neighbours 1 Cu at 1.91 Å, 3 Pb at 2.12–2.46 Å
O ×2; neighbours 1 Cu at 1.90 Å, 2 Pb at 2.12–2.22 Å
O ×2; neighbours 1 Cu at 1.92 Å, 2 Pb at 2.07–2.28 Å
O ×2; neighbours 1 Cu at 1.89 Å, 3 Pb at 2.11–2.51 Å
O ×2; neighbours 1 Cu at 1.92 Å, 3 Pb at 2.07–2.97 Å
O ×2; neighbours 4 Pb at 2.21–2.49 Å
Volume 172.8 Å³ per formula unit, formation energy -7.45 eV per formula unit

Na3PSe4
Space group I-43m (No. 217), 16 atoms in the conventional cell
Cell: a = 7.238 Å
Na ×6; neighbours 8 Se at 2.96–3.55 Å
P ×2; neighbours 4 Se at 2.22 Å
Se ×8; neighbours 1 P at 2.22 Å, 6 Na at 2.96–3.55 Å
Volume 189.6 Å³ per formula unit, formation energy -7.29 eV per formula unit

K3BrO
Space group Pm-3m (No. 221), 5 atoms in the conventional cell
Cell: a = 5.159 Å
K ×3; neighbours 2 O at 2.58 Å, 4 Br at 3.65 Å
Br ×1; neighbours 12 K at 3.65 Å
O ×1; neighbours 6 K at 2.58 Å
Volume 137.3 Å³ per formula unit, formation energy -7.64 eV per formula unit